# Relaxed crystal structures (computed, ±5 kJ/mol per atom)

Ti2N
Space group I4_1/amd (No. 141), 12 atoms in the conventional cell
Cell: a = 4.126 Å, c = 8.824 Å
Ti ×8; neighbours 3 N at 2.05–2.07 Å, 2 Ti at 2.80 Å
N ×4; neighbours 6 Ti at 2.05–2.07 Å
Volume 37.6 Å³ per formula unit, formation energy -383 kJ/mol

LiV8O16
Space group P1 (No. 1), 25 atoms in the conventional cell
Cell: a = 5.091 Å, b = 5.799 Å, c = 9.832 Å, α = 72.89 °, β = 79.17 °, γ = 88.11 °
Li ×1; neighbours 6 O at 2.01–2.22 Å
V ×1; neighbours 6 O at 1.78–2.01 Å, 1 V at 2.82 Å
V ×1; neighbours 6 O at 1.93–2.12 Å, 1 V at 2.77 Å
V ×1; neighbours 6 O at 1.81–2.09 Å, 1 V at 2.83 Å
V ×1; neighbours 6 O at 1.78–2.09 Å, 3 V at 2.82–2.85 Å
V ×1; neighbours 6 O at 1.73–2.11 Å
V ×1; neighbours 6 O at 1.68–2.42 Å, 2 V at 2.77–2.82 Å
V ×1; neighbours 6 O at 1.87–2.13 Å, 2 V at 2.82 Å
V ×1; neighbours 6 O at 1.67–2.37 Å, 2 V at 2.85 Å
O ×1; neighbours 3 V at 1.89–2.11 Å, 1 Li at 2.07 Å
O ×1; neighbours 3 V at 1.68–2.37 Å
O ×1; neighbours 3 V at 1.73–2.13 Å
O ×1; neighbours 3 V at 1.67–2.42 Å
O ×1; neighbours 3 V at 1.87–2.01 Å
O ×1; neighbours 3 V at 1.89–1.96 Å
O ×1; neighbours 3 V at 1.91–2.01 Å, 1 Li at 2.22 Å
O ×1; neighbours 3 V at 1.93–1.97 Å, 1 Li at 2.14 Å
O ×1; neighbours 3 V at 1.90–2.00 Å
O ×1; neighbours 3 V at 1.78–2.02 Å
O ×1; neighbours 3 V at 1.78–2.09 Å
O ×1; neighbours 3 V at 1.95–1.97 Å, 1 Li at 2.01 Å
O ×1; neighbours 3 V at 1.93–2.02 Å, 1 Li at 2.19 Å
O ×1; neighbours 3 V at 1.92–2.06 Å, 1 Li at 2.13 Å
O ×1; neighbours 3 V at 1.81–1.99 Å
O ×1; neighbours 3 V at 1.90–1.95 Å
Volume 272.4 Å³ per formula unit, formation energy -5685 kJ/mol

Ho2OsZn
Space group Fm-3m (No. 225), 16 atoms in the conventional cell
Cell: a = 6.852 Å
Ho ×8; neighbours 4 Zn at 2.97 Å, 4 Os at 2.97 Å, 6 Ho at 3.43 Å
Zn ×4; neighbours 8 Ho at 2.97 Å
Os ×4; neighbours 8 Ho at 2.97 Å
Volume 80.4 Å³ per formula unit, formation energy -119 kJ/mol

HfRu3
Space group Pm-3m (No. 221), 4 atoms in the conventional cell
Cell: a = 3.915 Å
Hf ×1; neighbours 12 Ru at 2.77 Å, 6 Hf at 3.92 Å
Ru ×3; neighbours 4 Hf at 2.77 Å, 8 Ru at 2.77 Å
Volume 60.0 Å³ per formula unit, formation energy -70 kJ/mol

Li4CrV2TeO12
Space group P1 (No. 1), 20 atoms in the conventional cell
Cell: a = 4.970 Å, b = 5.259 Å, c = 7.186 Å, α = 85.45 °, β = 89.73 °, γ = 89.84 °
Li ×1; neighbours 6 O at 1.99–2.19 Å
Li ×1; neighbours 6 O at 2.02–2.13 Å
Li ×1; neighbours 6 O at 1.92–2.30 Å
Li ×1; neighbours 6 O at 1.92–2.37 Å
V ×1; neighbours 6 O at 1.71–2.08 Å
V ×1; neighbours 6 O at 1.69–2.09 Å
Cr ×1; neighbours 6 O at 1.73–2.13 Å
Te ×1; neighbours 6 O at 1.86–1.98 Å
O ×1; neighbours 1 Te at 1.86 Å, 2 Li at 1.96–2.11 Å, 1 V at 2.08 Å
O ×1; neighbours 1 V at 1.71 Å, 2 Li at 2.07–2.30 Å, 1 Cr at 2.12 Å
O ×1; neighbours 1 Cr at 1.74 Å, 2 Li at 1.92–2.04 Å, 1 V at 2.08 Å
O ×1; neighbours 1 V at 1.81 Å, 1 Te at 1.98 Å, 2 Li at 2.05–2.37 Å
O ×1; neighbours 1 Cr at 1.73 Å, 2 Li at 1.98–2.10 Å, 1 V at 2.09 Å
O ×1; neighbours 1 Te at 1.88 Å, 2 Li at 1.95–2.13 Å, 1 V at 2.00 Å
O ×1; neighbours 1 V at 1.88 Å, 1 Te at 1.93 Å, 2 Li at 1.99–2.22 Å
O ×1; neighbours 1 V at 1.69 Å, 2 Li at 2.00–2.19 Å, 1 Cr at 2.13 Å
O ×1; neighbours 1 Te at 1.87 Å, 2 Li at 1.92–2.19 Å, 1 V at 2.06 Å
O ×1; neighbours 1 V at 1.69 Å, 2 Li at 2.06–2.22 Å, 1 Cr at 2.12 Å
O ×1; neighbours 1 Cr at 1.87 Å, 1 V at 1.89 Å, 2 Li at 1.94–2.04 Å
O ×1; neighbours 1 V at 1.84 Å, 1 Te at 1.97 Å, 2 Li at 2.02–2.31 Å
Volume 187.2 Å³ per formula unit, formation energy -3965 kJ/mol

Nd4FeS7
Space group P2_1 (No. 4), 24 atoms in the conventional cell
Cell: a = 9.501 Å, b = 6.767 Å, c = 9.623 Å, β = 118.15 °
Nd ×2; neighbours 7 S at 2.72–3.07 Å
Nd ×2; neighbours 7 S at 2.64–3.40 Å
Nd ×2; neighbours 7 S at 2.73–3.15 Å
Nd ×2; neighbours 7 S at 2.62–3.56 Å
Fe ×2; neighbours 6 S at 2.43–2.70 Å
S ×2; neighbours 2 Fe at 2.56–2.66 Å, 4 Nd at 2.81–3.56 Å
S ×2; neighbours 2 Fe at 2.43–2.70 Å, 3 Nd at 2.80–3.11 Å
S ×2; neighbours 2 Fe at 2.62–2.68 Å, 4 Nd at 2.79–3.38 Å
S ×2; neighbours 4 Nd at 2.66–2.89 Å
S ×2; neighbours 4 Nd at 2.74–3.07 Å
S ×2; neighbours 5 Nd at 2.75–3.40 Å
S ×2; neighbours 4 Nd at 2.62–2.73 Å
Volume 272.7 Å³ per formula unit, formation energy -2298 kJ/mol